Crystal structures (calculated, ±1.2 kcal/mol per atom)

TlCaCl5O7
Space group P-1 (No. 2), 28 atoms in the conventional cell
Cell: a = 6.859 Å, b = 8.944 Å, c = 9.628 Å, α = 102.92 °, β = 96.63 °, γ = 108.77 °
Ca ×2 at 0.3230 0.5805 0.3936; neighbours 6 O at 2.29–2.67 Å, 4 Cl at 2.93–3.55 Å
Tl ×2 at 0.6770 0.0297 0.4067; neighbours 4 O at 2.08–2.27 Å, 4 Cl at 3.07–3.56 Å
Cl ×2 at 0.6996 0.7075 0.2174; neighbours 1 O at 1.69 Å, 1 Tl at 3.11 Å, 1 Ca at 3.29 Å
Cl ×2 at 0.1205 0.6233 0.7276; neighbours 1 O at 1.66 Å, 1 Ca at 2.93 Å, 1 Tl at 3.56 Å
Cl ×2 at 0.6710 0.7923 0.8882; neighbours 1 O at 1.56 Å
Cl ×2 at 0.8198 0.8345 0.5958; neighbours 1 O at 1.64 Å, 2 Tl at 3.07–3.27 Å, 2 Ca at 3.47–3.55 Å
Cl ×2 at 0.1376 0.7482 0.1112; neighbours 2 O at 1.47 Å
O ×2 at 0.8085 0.9137 0.2482; neighbours 1 Cl at 1.69 Å, 1 Tl at 2.11 Å
O ×2 at 0.2329 0.7066 0.6051; neighbours 1 Cl at 1.66 Å, 1 Tl at 2.27 Å, 1 Ca at 2.35 Å
O ×2 at 0.5976 0.6087 0.7969; neighbours 1 Cl at 1.56 Å, 1 Ca at 2.44 Å
O ×2 at 0.6573 0.6431 0.5301; neighbours 1 Cl at 1.64 Å, 2 Ca at 2.32–2.33 Å
O ×2 at 0.1611 0.5966 0.1344; neighbours 1 Cl at 1.48 Å, 1 Ca at 2.67 Å
O ×2 at 0.6735 0.1301 0.9095; neighbours 1 Cl at 1.47 Å
O ×2 at 0.3695 0.8467 0.3965; neighbours 2 Tl at 2.08–2.19 Å, 1 Ca at 2.29 Å
Volume 266.9 Å³ per formula unit, formation energy -150 kcal/mol

TbNi9In2
Space group P4/mbm (No. 127), 24 atoms in the conventional cell
Cell: a = 8.185 Å, c = 4.798 Å
Tb ×2 at 0.5000 0.5000 0.0000; neighbours 16 Ni at 2.98–3.24 Å, 4 In at 3.24 Å, 2 Tb at 4.80 Å
In ×4 at 0.1245 0.6245 0.0000; neighbours 12 Ni at 2.60–2.81 Å, 1 In at 2.88 Å, 2 Tb at 3.24 Å
Ni ×2 at 0.0000 0.5000 0.5000; neighbours 8 Ni at 2.37–2.46 Å, 4 In at 2.80 Å
Ni ×8 at 0.5647 0.7065 0.5000; neighbours 8 Ni at 2.45–2.65 Å, 2 In at 2.81 Å, 2 Tb at 2.98 Å
Ni ×8 at 0.3238 0.8238 0.7521; neighbours 7 Ni at 2.37–2.50 Å, 3 In at 2.60–2.77 Å, 2 Tb at 3.24 Å
Volume 160.7 Å³ per formula unit, formation energy -72 kcal/mol

K2FeSnP3O12
Space group P2_13 (No. 198), 76 atoms in the conventional cell
Cell: a = 9.892 Å
K ×4 at 0.0640 0.4360 0.5640; neighbours 15 O at 2.87–3.42 Å
K ×4 at 0.2028 0.7972 0.2972; neighbours 12 O at 2.83–3.48 Å
Fe ×4 at 0.1472 0.1472 0.1472; neighbours 6 O at 2.00 Å
Sn ×4 at 0.0860 0.5860 0.9140; neighbours 6 O at 2.00 Å
P ×12 at 0.0402 0.7709 0.6245; neighbours 4 O at 1.51–1.55 Å
O ×12 at 0.9949 0.4189 0.8454; neighbours 1 P at 1.53 Å, 1 Sn at 2.00 Å, 1 K at 2.87 Å
O ×12 at 0.0127 0.6952 0.7585; neighbours 1 P at 1.55 Å, 1 Sn at 2.02 Å, 3 K at 3.05–3.25 Å
O ×12 at 0.0209 0.5528 0.2929; neighbours 1 P at 1.51 Å, 1 Fe at 2.00 Å, 3 K at 2.95–3.48 Å
O ×12 at 0.0805 0.3130 0.2414; neighbours 1 P at 1.52 Å, 1 Fe at 2.00 Å, 2 K at 2.83–3.42 Å
Volume 242.0 Å³ per formula unit, formation energy -1063 kcal/mol